# Crystal structures of Ho3TaO7 (calculated, ±7 kJ/mol)

a) P-1, 142.9 Å³ per formula unit, relative energy 58.8 kJ/mol
   Ho: 7 O at 2.09–2.63 Å
   Ta: 6 O at 1.95–2.01 Å
   O: 2 to 4 Ho at 2.09–2.63 Å, 0 to 2 Ta at 1.95–2.01 Å

b) Cmme, 139.4 Å³ per formula unit, relative energy 272.4 kJ/mol
   Ho: 6 to 7 O at 2.08–2.51 Å
   Ta: 8 O at 2.13–2.16 Å
   O: 2 to 4 Ho at 2.08–2.51 Å, 0 to 2 Ta at 2.13–2.16 Å

c) C222_1, 143.5 Å³ per formula unit, relative energy 0.0 kJ/mol
   Ho: 7 to 8 O at 2.19–2.90 Å
   Ta: 6 O at 1.93–2.01 Å
   O: 0 to 2 Ta at 1.93–2.01 Å, 2 to 4 Ho at 2.19–2.90 Å

* * *

# Crystal structures of HoTaO4 (±0.9 kcal/mol)

A) P2/c, 72.5 Å³ per formula unit, relative energy 0.0 kcal/mol; a = 5.092 Å, b = 5.424 Å, c = 5.285 Å, β = 96.6 °
   Ho (0.500, 0.234, 0.750): 8 O at 2.27–2.50 Å
   Ta (0.000, 0.305, 0.250): 6 O at 1.87–2.20 Å
   O (0.233, 0.437, 0.007): 2 Ta at 1.98–2.20 Å, 2 Ho at 2.31–2.50 Å
   O (0.750, 0.918, 0.599): 1 Ta at 1.87 Å, 2 Ho at 2.27–2.33 Å
B) P4/mmm, 65.9 Å³ per formula unit, relative energy 33.2 kcal/mol; a = 3.552 Å, c = 5.220 Å
   Ho (0.000, 0.000, 0.500): 8 O at 2.28 Å
   Ta (0.500, 0.500, 0.000): 8 O at 2.13 Å
   O (0.500, 0.000, 0.774): 2 Ta at 2.13 Å, 2 Ho at 2.28 Å
C) C2/c, 72.4 Å³ per formula unit, relative energy 0.8 kcal/mol; a = 6.938 Å, b = 10.888 Å, c = 5.036 Å, β = 130.5 °
   Ho (0.000, 0.368, 0.750): 8 O at 2.28–2.44 Å
   Ta (0.500, 0.399, 0.750): 6 O at 1.86–2.30 Å
   O (0.258, 0.469, 0.284): 2 Ta at 1.95–2.30 Å, 2 Ho at 2.32–2.44 Å
   O (0.657, 0.290, 0.660): 1 Ta at 1.86 Å, 2 Ho at 2.28–2.34 Å

* * *

# Crystal structures of Tb3Ho (±0.6 kcal/mol)

A) I4/mmm, 123.2 Å³ per formula unit, relative energy 0.0 kcal/mol; a = 4.975 Å, c = 9.954 Å
   Tb (0.500, 0.000, 0.750): 8 Tb at 3.52 Å, 4 Ho at 3.52 Å
   Tb (0.500, 0.500, 0.000): 4 Ho at 3.52 Å, 8 Tb at 3.52 Å
   Ho (0.000, 0.000, 0.000): 12 Tb at 3.52 Å
B) Pm-3m, 123.2 Å³ per formula unit, relative energy 0.0 kcal/mol; a = 4.976 Å
   Tb (0.500, 0.000, 0.000): 4 Ho at 3.52 Å, 8 Tb at 3.52 Å
   Ho (0.500, 0.500, 0.500): 12 Tb at 3.52 Å

* * *

# Relaxed crystal structures (±0.05 eV per atom)

TbHoAl4
Space group F-43m (No. 216), 24 atoms in the conventional cell
Cell: a = 7.815 Å
Tb ×4 at 0.0000 0.5000 0.5000; neighbours 12 Al at 3.24 Å, 4 Ho at 3.38 Å
Ho ×4 at 0.2500 0.7500 0.2500; neighbours 12 Al at 3.24 Å, 4 Tb at 3.38 Å
Al ×16 at 0.3750 0.6250 0.6250; neighbours 6 Al at 2.76 Å, 3 Ho at 3.24 Å, 3 Tb at 3.24 Å
Volume 119.3 Å³ per formula unit, formation energy -3.46 eV per formula unit

GaP
Space group F-43m (No. 216), 8 atoms in the conventional cell
Cell: a = 5.446 Å
Ga ×4 at 0.5000 0.0000 0.0000; neighbours 4 P at 2.36 Å
P ×4 at 0.7500 0.2500 0.7500; neighbours 4 Ga at 2.36 Å
Volume 40.4 Å³ per formula unit, formation energy -1.04 eV per formula unit

Sr2IrN3
Space group C2/c (No. 15), 48 atoms in the conventional cell
Cell: a = 5.444 Å, b = 11.196 Å, c = 12.500 Å, β = 95.33 °
Sr ×8 at 0.7197 0.2984 0.8571; neighbours 7 N at 2.59–2.94 Å
Sr ×8 at 0.7631 0.1069 0.5756; neighbours 7 N at 2.61–2.82 Å
Ir ×8 at 0.7764 0.4947 0.6662; neighbours 4 N at 1.88–2.03 Å
N ×4 at 0.5000 0.1143 0.7500; neighbours 2 Ir at 2.03 Å, 4 Sr at 2.68–2.72 Å
N ×8 at 0.7917 0.3321 0.6290; neighbours 1 Ir at 1.88 Å, 5 Sr at 2.61–2.94 Å
N ×8 at 0.7671 0.4052 0.0412; neighbours 1 Ir at 1.92 Å, 5 Sr at 2.59–2.82 Å
N ×4 at 0.5000 0.4921 0.7500; neighbours 2 Ir at 1.91 Å, 4 Sr at 2.75 Å
Volume 94.8 Å³ per formula unit, formation energy -1.27 eV per formula unit

* * *

# Mixtures of solids and their lowest-energy products at 0 K

Ho2Te3 + Pb: no products of lower energy found

3 CCl4 + 4 Au ⟶ 3 C + 4 AuCl3
Formation energies (eV): CCl4 -1.468; Au 0.000; C 0.000; AuCl3 -1.251.
ΔE = 3×(0.000) + 4×(-1.251) − 3×(-1.468) − 4×(0.000) ≈ -0.60 ± 0.4 eV

MnS + Pm2S3: no products of lower energy found

BaO + Ac2O3: no products of lower energy found

4 RhF3 + 3 Zr ⟶ 4 Rh + 3 ZrF4
Formation energies (eV): RhF3 -6.570; Zr 0.000; Rh 0.000; ZrF4 -19.887.
ΔE = 4×(0.000) + 3×(-19.887) − 4×(-6.570) − 3×(0.000) ≈ -33.38 ± 0.4 eV

6 HCl + 2 Ac ⟶ 3 H2 + 2 AcCl3
Formation energies (eV): HCl -1.240; Ac 0.000; H2 0.000; AcCl3 -11.493.
ΔE = 3×(0.000) + 2×(-11.493) − 6×(-1.240) − 2×(0.000) ≈ -15.55 ± 0.7 eV

DyF3 + TlF3: no products of lower energy found

PuF4 + CeF4: no products of lower energy found

* * *

Ho2Te3 + Tb2Te3: no products of lower energy found

2 CeCl3 + 3 Nd = 2 Ce + 3 NdCl2
Formation energies (kcal/mol): CeCl3 -253.0; Nd 0.0; Ce 0.0; NdCl2 -169.2.
ΔE = 2×(0.0) + 3×(-169.2) − 2×(-253.0) − 3×(0.0) ≈ -2 ± 5 kcal/mol

AcBr3 + GdBr3: no products of lower energy found

* * *

Ho2Te3 + 3 Eu → 2 Ho + 3 EuTe
Formation energies (kJ/mol): Ho2Te3 -794.7; Eu 0.0; Ho 0.0; EuTe -386.1.
ΔE = 2×(0.0) + 3×(-386.1) − 1×(-794.7) − 3×(0.0) ≈ -364 ± 30 kJ/mol

3 ReF7 + 7 Ce → 3 Re + 7 CeF3
Formation energies (kJ/mol): ReF7 -1486.8; Ce 0.0; Re 0.0; CeF3 -1710.1.
ΔE = 3×(0.0) + 7×(-1710.1) − 3×(-1486.8) − 7×(0.0) ≈ -7510 ± 60 kJ/mol

* * *

Ho2Te3 + SrTe: no products of lower energy found
SiS2 + 4 HgS -> Hg4SiS6   -4 ± 20 kJ/mol
Co2S3 + Sc2S3: no products of lower energy found
2 La2Te3 + OsTe2 -> Os + 4 LaTe2   -44 ± 50 kJ/mol
CsCl + Zr: no products of lower energy found
2 HF + Cd -> H2 + CdF2   -74 ± 30 kJ/mol

* * *

Ho2Te3 + NiTe: no products of lower energy found
3 PmI3 + 2 Dy ⟶ 2 DyI3 + 3 PmI   -2 ± 6 kcal/mol
P3N5 + TmN: no products of lower energy found
CoCl2 + NbCl5: no products of lower energy found

* * *

Ho2Te3 + 6 K -> 2 Ho + 3 K2Te   -56 ± 10 kcal/mol
PtF4 + MgF2: no products of lower energy found
AgF + RuF3: no products of lower energy found
Rh2S3 + Dy2S3: no products of lower energy found
10 Rb2O + 5 In2O3 -> Rb2In4O7 + 6 Rb3InO3   -216 ± 15 kcal/mol
MgCl2 + In: no products of lower energy found
ZrCl4 + Cu: no products of lower energy found
In2S3 + 2 Ho -> 2 In + Ho2S3   -191 ± 6 kcal/mol
2 AgI + Zn -> 2 Ag + ZnI2   -22 ± 2 kcal/mol
CsI + Pm: no products of lower energy found